## K2BaNiN6O12 polymorphs (computed, ±14 kJ/mol)

a) P1, 329.8 Å³ per formula unit, energy above the lowest 291.6 kJ/mol; a = 7.179 Å, b = 7.284 Å, c = 7.668 Å, α = 113.9 °, β = 103.4 °, γ = 104.1 °
   K: 8 to 11 O at 2.70–3.47 Å
   Ba: 10 O at 2.73–2.94 Å
   Ni: 4 N at 1.67–2.05 Å
   N: 1 to 3 O at 1.19–1.27 Å, 0 to 1 Ni at 1.67–2.05 Å
   O: 1 N at 1.19–1.27 Å, 1 to 2 K at 2.70–3.47 Å, 0 to 1 Ba at 2.73–2.94 Å
b) Fm-3, 303.4 Å³ per formula unit, energy above the lowest 0.0 kJ/mol; a = 10.666 Å
   K: 12 O at 3.11 Å
   Ba: 12 O at 2.83 Å
   Ni: 6 N at 2.06 Å
   N: 2 O at 1.25 Å, 1 Ni at 2.06 Å
   O: 1 N at 1.25 Å, 1 Ba at 2.83 Å, 2 K at 3.11 Å

## K2Bi8Se13 polymorphs (±15 kJ/mol)

A) C2/m, 675.0 Å³ per formula unit, relative energy 0.0 kJ/mol; a = 27.109 Å, b = 4.147 Å, c = 12.014 Å, β = 92.0 °
   K: 7 Se at 3.27–3.44 Å
   Bi: 6 to 7 Se at 2.70–3.52 Å
   Se: 3 to 6 Bi at 2.70–3.52 Å, 0 to 2 K at 3.27–3.44 Å

B) P2_1/m, 665.4 Å³ per formula unit, relative energy 39.0 kJ/mol; a = 17.398 Å, b = 4.159 Å, c = 18.395 Å, β = 91.0 °
   K: 8 to 9 Se at 3.18–3.64 Å
   Bi: 5 to 8 Se at 2.59–3.59 Å
   Se: 1 to 6 Bi at 2.59–3.59 Å, 0 to 4 K at 3.18–3.64 Å

## K2CO3 polymorphs (±4 kJ/mol)

1) P6_3/mmc, 95.6 Å³ per formula unit, energy above the lowest 8.7 kJ/mol
   K: 6 O at 2.87 Å
   K: 6 O at 2.63 Å
   C: 3 O at 1.29 Å
   O: 1 C at 1.29 Å, 4 K at 2.63–2.87 Å
2) P2_1/c, 91.2 Å³ per formula unit, energy above the lowest 0.0 kJ/mol
   K: 6 O at 2.60–2.77 Å
   K: 9 O at 2.81–3.15 Å
   C: 3 O at 1.29 Å
   O: 1 C at 1.29 Å, 5 K at 2.63–2.98 Å
   O: 1 C at 1.29 Å, 5 K at 2.60–3.15 Å
   O: 1 C at 1.29 Å, 5 K at 2.62–3.01 Å
3) C2/c, 91.3 Å³ per formula unit, energy above the lowest 0.9 kJ/mol
   K: 8 O at 2.81–2.97 Å
   K: 6 O at 2.61–2.71 Å
   C: 3 O at 1.29 Å
   O: 1 C at 1.29 Å, 5 K at 2.61–2.97 Å
   O: 1 C at 1.29 Å, 4 K at 2.63–2.81 Å

## K2Ca2S3O12 polymorphs (±12 kJ/mol)

1) P2_12_12_1, 268.7 Å³ per formula unit, energy above the lowest 0.0 kJ/mol; a = 10.043 Å, b = 10.252 Å, c = 10.440 Å
   K: 10 to 11 O at 2.69–3.55 Å
   Ca: 7 O at 2.30–2.97 Å
   S: 4 O at 1.46–1.48 Å
   O: 1 S at 1.46–1.48 Å, 1 to 2 Ca at 2.30–2.97 Å, 1 to 3 K at 2.69–3.55 Å

2) P2_13, 282.5 Å³ per formula unit, energy above the lowest 19.5 kJ/mol; a = 10.416 Å
   K: 12 O at 2.77–3.54 Å
   Ca: 6 O at 2.28–2.36 Å
   S: 4 O at 1.47 Å
   O: 1 S at 1.47 Å, 1 Ca at 2.28–2.36 Å, 2 K at 2.77–3.54 Å